Relaxed crystal structures (computed, machine-learned potential, ±1.2 kcal/mol per atom)

Mn3Te
Space group Fm-3m (No. 225), 16 atoms in the conventional cell
Cell: a = 6.008 Å
Mn ×8 at 0.2500 0.7500 0.7500; neighbours 10 Mn at 2.60–3.00 Å, 4 Te at 2.60 Å
Mn ×4 at 0.0000 0.5000 0.0000; neighbours 8 Mn at 2.60 Å, 6 Te at 3.00 Å
Te ×4 at 0.5000 0.5000 0.0000; neighbours 14 Mn at 2.60–3.00 Å
Volume 54.2 Å³ per formula unit, formation energy 16 kcal/mol

Nb3Au
Space group Pm-3n (No. 223), 8 atoms in the conventional cell
Cell: a = 5.191 Å
Nb ×6 at 0.5000 0.2500 0.0000; neighbours 10 Nb at 2.60–3.18 Å, 4 Au at 2.90 Å
Au ×2 at 0.5000 0.5000 0.5000; neighbours 12 Nb at 2.90 Å
Volume 70.0 Å³ per formula unit, formation energy −11 kcal/mol

Na2CuH4C4O10
Space group P-1 (No. 2), 21 atoms in the conventional cell
Cell: a = 3.530 Å, b = 7.438 Å, c = 9.457 Å, α = 103.77 °, β = 98.38 °, γ = 103.31 °
Na ×2 at 0.6882 0.2989 0.5718; neighbours 7 O at 2.35–2.54 Å
Cu ×1 at 0.0000 0.0000 0.0000; neighbours 4 O at 1.93 Å
H ×2 at 0.4548 0.5245 0.7949; neighbours 1 O at 0.97 Å
H ×2 at 0.3405 0.3216 0.8201; neighbours 1 O at 0.97 Å
C ×2 at 0.0402 0.2210 0.2763; neighbours 2 O at 1.23–1.28 Å, 1 C at 1.54 Å
C ×2 at 0.7277 0.0281 0.2546; neighbours 2 O at 1.22–1.29 Å, 1 C at 1.54 Å
O ×2 at 0.1937 0.2341 0.1631; neighbours 1 C at 1.28 Å, 1 Cu at 1.94 Å
O ×2 at 0.6576 0.9078 0.1245; neighbours 1 C at 1.29 Å, 1 Cu at 1.93 Å
O ×2 at 0.1231 0.3454 0.3963; neighbours 1 C at 1.23 Å, 3 Na at 2.45–2.54 Å
O ×2 at 0.5657 0.0021 0.3569; neighbours 1 C at 1.22 Å, 2 Na at 2.50–2.52 Å
O ×2 at 0.2893 0.3933 0.7498; neighbours 2 H at 0.97 Å, 2 Na at 2.35–2.43 Å
Volume 229.3 Å³ per formula unit, formation energy −663 kcal/mol